Crystal structures (calculated, machine-learned potential, ±0.05 eV per atom)

NbSi2
Space group P6_422 (No. 181), 9 atoms in the conventional cell
Cell: a = 4.779 Å, c = 6.572 Å
Nb ×3; neighbours 10 Si at 2.61–2.82 Å, 4 Nb at 3.24 Å
Si ×6; neighbours 3 Si at 2.56–2.64 Å, 5 Nb at 2.61–2.82 Å
Volume 43.3 Å³ per formula unit, formation energy -1.66 eV per formula unit

Pb3Nb2O8
Space group P-1 (No. 2), 39 atoms in the conventional cell
Cell: a = 7.490 Å, b = 7.533 Å, c = 10.619 Å, α = 90.06 °, β = 90.01 °, γ = 90.07 °
Nb ×2; neighbours 6 O at 1.87–2.12 Å
Nb ×2; neighbours 6 O at 1.89–2.07 Å
Nb ×1; neighbours 6 O at 1.96–1.98 Å
Nb ×1; neighbours 6 O at 1.96–1.98 Å
Pb ×2; neighbours 6 O at 2.41–3.01 Å
Pb ×2; neighbours 6 O at 2.42–3.00 Å
Pb ×1; neighbours 6 O at 2.12–2.13 Å
Pb ×1; neighbours 6 O at 2.13–2.15 Å
Pb ×1; neighbours 6 O at 2.62–2.73 Å
Pb ×1; neighbours 6 O at 2.65–2.77 Å
Pb ×1; neighbours 6 O at 2.69–2.73 Å
O ×2; neighbours 1 Nb at 1.96 Å, 3 Pb at 2.13–2.67 Å
O ×2; neighbours 1 Nb at 2.01 Å, 3 Pb at 2.12–2.65 Å
O ×2; neighbours 1 Nb at 2.06 Å, 3 Pb at 2.13–2.62 Å
O ×2; neighbours 1 Nb at 2.00 Å, 3 Pb at 2.12–2.65 Å
O ×2; neighbours 2 Nb at 1.91–2.12 Å, 2 Pb at 2.69–2.73 Å
O ×2; neighbours 1 Nb at 2.07 Å, 3 Pb at 2.13–2.62 Å
O ×2; neighbours 1 Nb at 1.96 Å, 3 Pb at 2.15–2.61 Å
O ×2; neighbours 2 Nb at 1.96–1.98 Å, 2 Pb at 2.71–3.00 Å
O ×2; neighbours 2 Nb at 1.90–1.98 Å, 1 Pb at 2.98 Å
O ×2; neighbours 2 Nb at 1.96–1.98 Å, 2 Pb at 2.73–3.01 Å
O ×2; neighbours 2 Nb at 1.87–2.06 Å, 1 Pb at 2.77 Å
O ×2; neighbours 2 Nb at 1.89–1.98 Å, 1 Pb at 2.98 Å
Volume 199.7 Å³ per formula unit, formation energy -25.76 eV per formula unit

Si3N4
Space group P1 (No. 1), 105 atoms in the conventional cell
Cell: a = 10.181 Å, b = 10.664 Å, c = 11.003 Å, α = 94.82 °, β = 92.28 °, γ = 92.95 °
Si: neighbours 1 to 5 N at 1.62–2.15 Å, 0 to 3 Si at 2.26–2.65 Å
N: neighbours 0 to 4 Si at 1.62–2.15 Å, 0 to 1 N at 1.10 Å
Volume 79.2 Å³ per formula unit, formation energy -3.88 eV per formula unit

DyCuCd
Space group P-62m (No. 189), 9 atoms in the conventional cell
Cell: a = 7.393 Å, c = 3.882 Å
Dy ×3; neighbours 5 Cu at 2.96–3.04 Å, 6 Cd at 3.16–3.29 Å, 6 Dy at 3.87 Å
Cd ×3; neighbours 4 Cu at 2.69–2.82 Å, 6 Dy at 3.16–3.29 Å, 2 Cd at 3.22 Å
Cu ×2; neighbours 3 Cd at 2.82 Å, 6 Dy at 2.96 Å
Cu ×1; neighbours 6 Cd at 2.69 Å, 3 Dy at 3.04 Å
Volume 61.2 Å³ per formula unit, formation energy -0.96 eV per formula unit

Ca4TiN4
Space group P-1 (No. 2), 18 atoms in the conventional cell
Cell: a = 5.967 Å, b = 6.003 Å, c = 8.962 Å, α = 71.65 °, β = 79.41 °, γ = 68.11 °
Ca ×2; neighbours 5 N at 2.43–2.58 Å
Ca ×2; neighbours 5 N at 2.41–2.85 Å
Ca ×2; neighbours 4 N at 2.38–2.47 Å
Ca ×2; neighbours 5 N at 2.40–2.49 Å
Ti ×2; neighbours 4 N at 1.94–1.97 Å
N ×2; neighbours 1 Ti at 1.94 Å, 5 Ca at 2.40–2.52 Å
N ×2; neighbours 1 Ti at 1.97 Å, 5 Ca at 2.49–2.58 Å
N ×2; neighbours 1 Ti at 1.96 Å, 5 Ca at 2.39–2.49 Å
N ×2; neighbours 1 Ti at 1.94 Å, 4 Ca at 2.38–2.85 Å
Volume 141.0 Å³ per formula unit, formation energy -10.89 eV per formula unit

WTeS
Space group P-3m1 (No. 164), 12 atoms in the conventional cell
Cell: a = 3.320 Å, c = 34.476 Å
Te ×2; neighbours 3 W at 2.69 Å
Te ×2; neighbours 3 W at 2.69 Å
W ×2; neighbours 6 Te at 2.69 Å, 6 W at 3.32 Å
W ×2; neighbours 6 S at 2.44 Å
S ×2; neighbours 3 W at 2.44 Å
S ×2; neighbours 3 W at 2.44 Å
Volume 82.3 Å³ per formula unit, formation energy -1.22 eV per formula unit

Crystal structure (±3 kJ/mol per atom)

BaPt3O4
Space group Pm-3n (No. 223), 16 atoms in the conventional cell
Cell: a = 5.941 Å
Ba ×2 at 0.0000 0.0000 0.0000; neighbours 8 O at 2.57 Å
Pt ×6 at 0.2500 0.0000 0.5000; neighbours 4 O at 2.10 Å
O ×8 at 0.2500 0.2500 0.2500; neighbours 3 Pt at 2.10 Å, 2 Ba at 2.57 Å
Volume 104.9 Å³ per formula unit, formation energy -801 kJ/mol